Crystal structures (computed, machine-learned potential, ±0.03 eV/atom)

### MgBr2O6
Space group P1 (No. 1), 9 atoms in the conventional cell
Cell: a = 4.442 Å, b = 6.337 Å, c = 7.183 Å, α = 112.83 °, β = 103.75 °, γ = 91.22 °
Mg ×1 at 0.9989 0.0002 0.0004; neighbours 4 O at 1.88–2.56 Å
Br ×1 at 0.7205 0.2788 0.2744; neighbours 1 O at 1.78 Å
Br ×1 at 0.2775 0.7220 0.7261; neighbours 1 O at 1.78 Å
O ×1 at 0.3036 0.2413 0.2018; neighbours 1 Br at 1.78 Å, 1 Mg at 1.88 Å
O ×1 at 0.6944 0.7587 0.7995; neighbours 1 Br at 1.78 Å, 1 Mg at 1.88 Å
O ×1 at 0.4504 0.7659 0.2908; neighbours 1 O at 1.21 Å
O ×1 at 0.8260 0.2368 0.7839; neighbours 1 O at 1.21 Å, 1 Mg at 2.56 Å
O ×1 at 0.5525 0.2347 0.7079; neighbours 1 O at 1.21 Å
O ×1 at 0.1761 0.7617 0.2152; neighbours 1 O at 1.21 Å, 1 Mg at 2.56 Å
Volume 179.6 Å³ per formula unit, formation energy -0.425 eV/atom

### Mo4O11
Space group Pnma (No. 62), 60 atoms in the conventional cell
Cell: a = 24.463 Å, b = 5.481 Å, c = 6.773 Å
Mo ×4 at 0.7053 0.2500 0.6310; neighbours 4 O at 1.75–1.77 Å
Mo ×4 at 0.6462 0.7500 0.3034; neighbours 6 O at 1.75–2.12 Å
Mo ×4 at 0.5863 0.2500 0.9774; neighbours 6 O at 1.79–2.10 Å
Mo ×4 at 0.5281 0.7500 0.6576; neighbours 6 O at 1.87–2.00 Å
O ×4 at 0.5000 0.0000 0.5000; neighbours 2 Mo at 1.87 Å
O ×8 at 0.6255 0.9982 0.1581; neighbours 2 Mo at 1.75–2.08 Å
O ×8 at 0.5631 0.0032 0.8257; neighbours 2 Mo at 1.79–1.99 Å
O ×8 at 0.6896 0.9913 0.4918; neighbours 2 Mo at 1.75–2.12 Å
O ×4 at 0.5312 0.2500 0.1566; neighbours 2 Mo at 1.81–1.92 Å
O ×4 at 0.5937 0.7500 0.4822; neighbours 2 Mo at 1.77–2.00 Å
O ×4 at 0.6640 0.2500 0.8447; neighbours 2 Mo at 1.77–2.10 Å
O ×4 at 0.7237 0.7500 0.1786; neighbours 2 Mo at 1.77–2.08 Å
Volume 227.1 Å³ per formula unit, formation energy -1.956 eV/atom

### Li9Co5Mn2O16
Space group Cm (No. 8), 64 atoms in the conventional cell
Cell: a = 20.798 Å, b = 2.847 Å, c = 9.866 Å, β = 113.48 °
Li ×2 at 0.6371 0.5000 0.9460; neighbours 6 O at 1.93–2.32 Å
Li ×2 at 0.8737 0.0000 0.0744; neighbours 6 O at 1.91–2.29 Å
Li ×2 at 0.6295 0.0000 0.1924; neighbours 6 O at 1.94–2.19 Å
Li ×2 at 0.6274 0.0000 0.6951; neighbours 6 O at 1.90–2.22 Å
Li ×2 at 0.8684 0.5000 0.8078; neighbours 6 O at 1.97–2.23 Å
Li ×2 at 0.6280 0.5000 0.4381; neighbours 6 O at 2.01–2.19 Å
Li ×2 at 0.8739 0.0000 0.5521; neighbours 6 O at 1.88–2.24 Å
Li ×2 at 0.8671 0.5000 0.3057; neighbours 6 O at 1.96–2.28 Å
Li ×2 at 0.7511 0.0000 0.1254; neighbours 6 O at 2.07–2.09 Å
Mn ×2 at 0.5003 0.5000 0.9994; neighbours 6 O at 1.91–1.92 Å
Mn ×2 at 0.7492 0.0000 0.6225; neighbours 6 O at 1.87–1.92 Å
Co ×2 at 0.5003 0.0000 0.2518; neighbours 6 O at 1.90–1.98 Å
Co ×2 at 0.7471 0.5000 0.3467; neighbours 6 O at 1.76–2.25 Å
Co ×2 at 0.5002 0.5000 0.5000; neighbours 6 O at 1.92 Å
Co ×2 at 0.5008 0.0000 0.7489; neighbours 6 O at 1.89–1.97 Å
Co ×2 at 0.7548 0.5000 0.9026; neighbours 6 O at 1.77–2.29 Å
O ×2 at 0.5530 0.0000 0.9645; neighbours 2 Mn at 1.91 Å, 1 Co at 1.97 Å, 3 Li at 2.18–2.32 Å
O ×2 at 0.8154 0.5000 0.0887; neighbours 1 Co at 1.77 Å, 5 Li at 1.91–2.08 Å
O ×2 at 0.5528 0.5000 0.2085; neighbours 1 Mn at 1.91 Å, 2 Co at 1.94 Å, 3 Li at 2.18 Å
O ×2 at 0.5522 0.5000 0.7098; neighbours 3 Co at 1.91 Å, 3 Li at 2.16–2.30 Å
O ×2 at 0.8068 0.0000 0.8256; neighbours 1 Mn at 1.88 Å, 3 Li at 1.97–2.29 Å, 2 Co at 2.10 Å
O ×2 at 0.5524 0.0000 0.4594; neighbours 3 Co at 1.90–1.93 Å, 3 Li at 2.19–2.22 Å
O ×2 at 0.8045 0.5000 0.5943; neighbours 2 Mn at 1.92 Å, 3 Li at 1.99–2.18 Å, 1 Co at 2.25 Å
O ×2 at 0.8139 0.0000 0.3499; neighbours 4 Li at 1.88–2.07 Å, 2 Co at 1.98 Å
O ×2 at 0.6878 0.0000 0.8991; neighbours 4 Li at 1.90–2.09 Å, 2 Co at 1.98 Å
O ×2 at 0.9468 0.5000 0.0352; neighbours 2 Mn at 1.92 Å, 1 Co at 1.98 Å, 3 Li at 2.19–2.23 Å
O ×2 at 0.6857 0.5000 0.1614; neighbours 1 Co at 1.76 Å, 5 Li at 1.94–2.09 Å
O ×2 at 0.6943 0.5000 0.6517; neighbours 2 Mn at 1.92 Å, 3 Li at 2.01–2.15 Å, 1 Co at 2.29 Å
O ×2 at 0.9476 0.0000 0.7908; neighbours 1 Mn at 1.91 Å, 2 Co at 1.95 Å, 3 Li at 2.23 Å
O ×2 at 0.6922 0.0000 0.4202; neighbours 1 Mn at 1.87 Å, 3 Li at 2.01–2.10 Å, 2 Co at 2.13 Å
O ×2 at 0.9487 0.5000 0.5425; neighbours 3 Co at 1.89–1.93 Å, 3 Li at 2.14–2.28 Å
O ×2 at 0.9490 0.0000 0.2893; neighbours 3 Co at 1.90–1.92 Å, 3 Li at 2.08–2.28 Å
Volume 267.9 Å³ per formula unit, formation energy -1.838 eV/atom

### Ag
Space group Im-3m (No. 229), 2 atoms in the conventional cell
Cell: a = 3.229 Å
Ag ×2 at 0.0000 0.0000 0.0000; neighbours 14 Ag at 2.80–3.23 Å
Volume 16.8 Å³ per formula unit, formation energy 0.033 eV/atom

### CrFe3Sn2P6O24
Space group R3 (No. 146), 108 atoms in the conventional cell
Cell: a = 8.548 Å, c = 21.151 Å
Cr ×3 at 0.3333 0.6667 0.5238; neighbours 6 O at 1.89–1.99 Å
Fe ×3 at 0.6667 0.3333 0.4784; neighbours 6 O at 1.89–2.04 Å
Fe ×3 at 0.0000 0.0000 0.3490; neighbours 6 O at 1.92–2.20 Å
Fe ×3 at 0.0000 0.0000 0.6510; neighbours 6 O at 1.91–2.19 Å
Sn ×3 at 0.6667 0.3333 0.3345; neighbours 6 O at 2.36–2.40 Å
Sn ×3 at 0.0000 0.0000 0.5000; neighbours 6 O at 2.10 Å
P ×9 at 0.3270 0.9537 0.4210; neighbours 4 O at 1.49–1.59 Å
P ×9 at 0.6718 0.0431 0.5789; neighbours 4 O at 1.49–1.59 Å
O ×9 at 0.4654 0.3285 0.6401; neighbours 1 P at 1.52 Å, 1 Fe at 1.92 Å
O ×9 at 0.6674 0.5186 0.4173; neighbours 1 P at 1.53 Å, 1 Fe at 2.04 Å, 1 Sn at 2.36 Å
O ×9 at 0.5244 0.6658 0.4791; neighbours 1 P at 1.49 Å, 1 Cr at 1.89 Å
O ×9 at 0.8157 0.8543 0.4275; neighbours 1 P at 1.59 Å, 1 Sn at 2.10 Å, 1 Fe at 2.20 Å
O ×9 at 0.6666 0.1387 0.5207; neighbours 1 P at 1.49 Å, 1 Fe at 1.89 Å
O ×9 at 0.5174 0.8481 0.5820; neighbours 1 P at 1.52 Å, 1 Cr at 1.99 Å, 1 Sn at 2.40 Å
O ×9 at 0.8533 0.0364 0.5730; neighbours 1 P at 1.59 Å, 1 Sn at 2.11 Å, 1 Fe at 2.19 Å
O ×9 at 0.1401 0.4639 0.3595; neighbours 1 P at 1.52 Å, 1 Fe at 1.91 Å
Volume 446.2 Å³ per formula unit, formation energy -2.207 eV/atom

### Ce2HfS5
Space group Pnma (No. 62), 32 atoms in the conventional cell
Cell: a = 11.316 Å, b = 8.104 Å, c = 7.286 Å
Ce ×8 at 0.1712 0.4987 0.4415; neighbours 9 S at 2.85–3.38 Å
Hf ×4 at 0.0093 0.2500 0.9281; neighbours 7 S at 2.55–2.69 Å
S ×4 at 0.1925 0.2500 0.1406; neighbours 1 Hf at 2.59 Å, 4 Ce at 2.94–2.99 Å
S ×8 at 0.9261 0.0356 0.1783; neighbours 2 Hf at 2.55–2.69 Å, 3 Ce at 3.00–3.38 Å
S ×4 at 0.7910 0.2500 0.8397; neighbours 1 Hf at 2.55 Å, 4 Ce at 2.91–2.92 Å
S ×4 at 0.0050 0.2500 0.5584; neighbours 1 Hf at 2.69 Å, 4 Ce at 2.85–2.89 Å
Volume 167.0 Å³ per formula unit, formation energy -2.268 eV/atom